LP2O7 in C2/c (No. 15): L = V, Cr, Mn, Fe, Co and Ni (calculated, from a machine-learned potential, ±0.03 eV per atom)

- VP2O7: a 9.409 Å, b 7.962 Å, c 12.980 Å, β 111.0 °, volume per formula unit 113.5 Å³, L–O distance 1.83 Å, formation energy -24.43 eV per formula unit
- CrP2O7: a 9.388 Å, b 7.942 Å, c 12.780 Å, β 110.7 °, volume per formula unit 111.4 Å³, L–O distance 1.84 Å, formation energy -22.66 eV per formula unit
- MnP2O7: a 9.245 Å, b 7.862 Å, c 12.787 Å, β 110.3 °, volume per formula unit 108.9 Å³, L–O distance 1.87 Å, formation energy -22.19 eV per formula unit
- FeP2O7: a 9.153 Å, b 7.869 Å, c 13.188 Å, β 109.7 °, volume per formula unit 111.8 Å³, L–O distance 1.85 Å, formation energy -20.12 eV per formula unit
- CoP2O7: a 9.181 Å, b 7.799 Å, c 12.600 Å, β 109.9 °, volume per formula unit 106.1 Å³, L–O distance 1.84 Å, formation energy -18.63 eV per formula unit
- NiP2O7: a 9.104 Å, b 7.763 Å, c 12.645 Å, β 109.6 °, volume per formula unit 105.2 Å³, L–O distance 1.85 Å, formation energy -17.98 eV per formula unit

---

RP5O14 in Pnma (No. 62): R = Dy, Ho, Er and Lu

- DyP5O14: a 8.673 Å, b 12.728 Å, c 8.916 Å, volume per formula unit 246.0 Å³, R–O distance 2.28 Å, energy of formation -53.34 eV per formula unit
- HoP5O14: a 8.664 Å, b 12.695 Å, c 8.898 Å, volume per formula unit 244.7 Å³, R–O distance 2.27 Å, energy of formation -53.34 eV per formula unit
- ErP5O14: a 8.655 Å, b 12.668 Å, c 8.882 Å, volume per formula unit 243.5 Å³, R–O distance 2.25 Å, energy of formation -53.37 eV per formula unit
- LuP5O14: a 8.632 Å, b 12.582 Å, c 8.847 Å, volume per formula unit 240.2 Å³, R–O distance 2.22 Å, energy of formation -53.13 eV per formula unit